## Crystal structure (calculated, from a machine-learned potential, ±0.05 eV per atom)

### Mg3Er2Ru
Space group P4/mmm (No. 123), 6 atoms in the conventional cell
Cell: a = 3.345 Å, c = 12.279 Å
Er ×2 at 0.0000 0.0000 0.8667
Mg ×2 at 0.5000 0.5000 0.6652
Mg ×1 at 0.0000 0.0000 0.5000
Ru ×1 at 0.5000 0.5000 0.0000
Volume 137.4 Å³ per formula unit, formation energy -1.42 eV per formula unit